Crystal structure (computed, from a machine-learned potential, ±5 kJ/mol per atom)

SmTmHg2
Space group Fm-3m (No. 225), 16 atoms in the conventional cell
Cell: a = 7.357 Å
Sm ×4 at 0.5000 0.5000 0.5000; neighbours 8 Hg at 3.19 Å, 6 Tm at 3.68 Å
Tm ×4 at 0.5000 0.5000 0.0000; neighbours 8 Hg at 3.19 Å, 6 Sm at 3.68 Å
Hg ×8 at 0.2500 0.2500 0.2500; neighbours 4 Tm at 3.19 Å, 4 Sm at 3.19 Å
Volume 99.6 Å³ per formula unit, formation energy -248 kJ/mol
Same arrangement of atoms: YbDyZn2, Be2IrNi, PmCdHg2, ScAuZn2


Crystal structures (±0.05 eV/atom)

Hg3Sn
Space group P6_3/mmc (No. 194), 8 atoms in the conventional cell
Cell: a = 6.344 Å, c = 5.421 Å
Sn ×2 at 0.6667 0.3333 0.2500; neighbours 12 Hg at 3.17–3.28 Å
Hg ×6 at 0.3303 0.1652 0.7500; neighbours 8 Hg at 3.14–3.26 Å, 4 Sn at 3.17–3.28 Å
Volume 94.5 Å³ per formula unit, formation energy 0.059 eV/atom

---

Sr2HgSn
Space group Fm-3m (No. 225), 16 atoms in the conventional cell
Cell: a = 7.963 Å
Sr ×8 at 0.7500 0.7500 0.7500; neighbours 4 Sn at 3.45 Å, 4 Hg at 3.45 Å, 6 Sr at 3.98 Å
Sn ×4 at 0.0000 0.0000 0.5000; neighbours 8 Sr at 3.45 Å
Hg ×4 at 0.0000 0.0000 0.0000; neighbours 8 Sr at 3.45 Å
Volume 126.2 Å³ per formula unit, formation energy −0.721 eV/atom